## Relaxed crystal structure (computed, ±5 kJ/mol per atom)

### Ce2Fe3Rh
Space group R-3m (No. 166), 18 atoms in the conventional cell
Cell: a = 5.087 Å, c = 13.487 Å
Ce ×6 at 0.3333 0.6667 0.7913; neighbours 3 Rh at 2.99 Å, 9 Fe at 3.05–3.17 Å, 10 Ce at 3.15–5.09 Å
Fe ×9 at 0.5000 0.0000 0.0000; neighbours 4 Fe at 2.54 Å, 2 Rh at 2.68 Å, 6 Ce at 3.05–3.17 Å
Rh ×3 at 0.6667 0.3333 0.8333; neighbours 6 Fe at 2.68 Å, 6 Ce at 2.99 Å
Volume 100.7 Å³ per formula unit, formation energy −135 kJ/mol